## Relaxed crystal structure (calculated, machine-learned potential, ±3 kJ/mol per atom)

### Na3MgNb5Si6S3O36
Space group Cc (No. 9), 216 atoms in the conventional cell
Cell: a = 15.034 Å, b = 8.691 Å, c = 22.404 Å, β = 90.37 °
Na ×4 at 0.0806 0.9276 0.5107; neighbours 5 O at 2.38–2.57 Å
Na ×4 at 0.6680 0.0132 0.8316; neighbours 6 O at 2.24–2.75 Å
Na ×4 at 0.3142 0.9371 0.1619; neighbours 7 O at 2.29–2.88 Å
Mg ×4 at 0.6686 0.9747 0.6904; neighbours 6 O at 1.94–2.54 Å
Nb ×4 at 0.4934 0.4923 0.3604; neighbours 6 O at 1.86–2.14 Å
Nb ×4 at 0.4951 0.4929 0.6416; neighbours 6 O at 1.85–2.17 Å
Nb ×4 at 0.6594 0.0065 0.9792; neighbours 6 O at 1.88–2.17 Å
Nb ×4 at 0.3336 0.0016 0.0172; neighbours 6 O at 1.86–2.16 Å
Nb ×4 at 0.3340 0.9827 0.3095; neighbours 6 O at 1.85–2.18 Å
Si ×4 at 0.8490 0.1316 0.2514; neighbours 4 O at 1.56–1.65 Å
Si ×4 at 0.6690 0.7134 0.5904; neighbours 4 O at 1.56–1.65 Å
Si ×4 at 0.5273 0.1270 0.5871; neighbours 4 O at 1.54–1.70 Å
Si ×4 at 0.4730 0.1543 0.9179; neighbours 4 O at 1.59–1.64 Å
Si ×4 at 0.3250 0.7259 0.9113; neighbours 4 O at 1.59–1.63 Å
Si ×4 at 0.1919 0.1641 0.9127; neighbours 4 O at 1.60–1.63 Å
S ×4 at 0.1426 0.1287 0.2514; neighbours 4 O at 1.43–1.49 Å
S ×4 at 0.4958 0.2044 0.2499; neighbours 4 O at 1.44–1.49 Å
S ×4 at 0.8075 0.1428 0.5848; neighbours 4 O at 1.43–1.50 Å
O ×4 at 0.1005 0.0553 0.3030; neighbours 1 S at 1.47 Å, 1 Nb at 2.14 Å
O ×4 at 0.4877 0.2988 0.3040; neighbours 1 S at 1.47 Å, 1 Nb at 2.10 Å
O ×4 at 0.4172 0.5890 0.3064; neighbours 1 Si at 1.64 Å, 1 Nb at 1.86 Å
O ×4 at 0.9087 0.9149 0.6923; neighbours 1 Si at 1.65 Å, 1 Nb at 1.86 Å
O ×4 at 0.4947 0.6982 0.6964; neighbours 1 S at 1.47 Å, 1 Nb at 2.17 Å
O ×4 at 0.0965 0.9223 0.6960; neighbours 1 S at 1.49 Å, 1 Nb at 2.04 Å
O ×4 at 0.7604 0.1015 0.6376; neighbours 1 S at 1.43 Å, 1 Mg at 2.13 Å
O ×4 at 0.6997 0.7794 0.6519; neighbours 1 Si at 1.56 Å, 1 Mg at 1.96 Å, 1 Na at 2.56 Å
O ×4 at 0.5702 0.0558 0.6436; neighbours 1 Si at 1.54 Å, 1 Mg at 1.94 Å
O ×4 at 0.5900 0.8643 0.0269; neighbours 1 Si at 1.65 Å, 1 Nb at 1.94 Å, 1 Na at 2.57 Å
O ×4 at 0.6480 0.1638 0.0364; neighbours 1 Si at 1.64 Å, 1 Nb at 1.88 Å
O ×4 at 0.7750 0.9307 0.0299; neighbours 1 S at 1.47 Å, 1 Nb at 2.17 Å
O ×4 at 0.4044 0.1485 0.9716; neighbours 1 Si at 1.59 Å, 1 Nb at 1.95 Å
O ×4 at 0.3561 0.8409 0.9645; neighbours 1 Si at 1.62 Å, 1 Nb at 1.86 Å
O ×4 at 0.2280 0.0747 0.9706; neighbours 1 Si at 1.60 Å, 1 Nb at 2.00 Å, 1 Na at 2.40 Å
O ×4 at 0.2487 0.8791 0.3532; neighbours 1 Si at 1.63 Å, 1 Nb at 1.85 Å
O ×4 at 0.3157 0.1761 0.3503; neighbours 1 Si at 1.62 Å, 1 Nb at 1.93 Å
O ×4 at 0.4294 0.9178 0.3568; neighbours 1 Si at 1.64 Å, 1 Nb at 1.86 Å
O ×4 at 0.5896 0.3901 0.4036; neighbours 1 Si at 1.62 Å, 1 Nb at 1.95 Å, 1 Na at 2.42 Å
O ×4 at 0.4055 0.3982 0.4053; neighbours 1 Si at 1.63 Å, 1 Nb at 1.86 Å
O ×4 at 0.5059 0.6706 0.4073; neighbours 1 Si at 1.62 Å, 1 Nb at 1.88 Å
O ×4 at 0.9035 0.0952 0.5894; neighbours 1 S at 1.50 Å, 1 Nb at 2.01 Å
O ×4 at 0.5815 0.5999 0.5934; neighbours 1 Si at 1.65 Å, 1 Nb at 1.93 Å, 1 Na at 2.38 Å
O ×4 at 0.5052 0.3171 0.5958; neighbours 1 Si at 1.70 Å, 1 Nb at 1.85 Å, 1 Na at 2.42 Å
O ×4 at 0.7581 0.9530 0.7561; neighbours 1 Si at 1.56 Å, 1 Mg at 2.00 Å, 1 Na at 2.24 Å
O ×4 at 0.5762 0.8860 0.7543; neighbours 1 S at 1.44 Å, 1 Mg at 2.15 Å, 1 Na at 2.47 Å
O ×4 at 0.6420 0.2070 0.7564; neighbours 1 S at 1.43 Å, 1 Na at 2.41 Å, 1 Mg at 2.54 Å
O ×4 at 0.5614 0.0538 0.9295; neighbours 1 Si at 1.61 Å, 1 Nb at 1.89 Å, 1 Na at 2.75 Å
O ×4 at 0.7354 0.1388 0.9283; neighbours 1 Si at 1.59 Å, 1 Nb at 1.99 Å, 1 Na at 2.62 Å
O ×4 at 0.6952 0.8467 0.9219; neighbours 1 Si at 1.60 Å, 1 Nb at 1.97 Å, 1 Na at 2.52 Å
O ×4 at 0.4301 0.9463 0.0695; neighbours 1 Si at 1.64 Å, 1 Nb at 1.92 Å, 1 Na at 2.71 Å
O ×4 at 0.2492 0.8984 0.0659; neighbours 1 Si at 1.65 Å, 1 Nb at 1.90 Å, 1 Na at 2.38 Å
O ×4 at 0.3071 0.1887 0.0782; neighbours 1 S at 1.47 Å, 1 Nb at 2.16 Å, 1 Na at 2.88 Å
O ×4 at 0.2339 0.0651 0.2464; neighbours 1 S at 1.48 Å, 1 Nb at 2.18 Å, 1 Na at 2.51 Å
O ×4 at 0.4161 0.1035 0.2468; neighbours 1 S at 1.49 Å, 1 Nb at 2.15 Å, 1 Na at 2.83 Å
O ×4 at 0.3451 0.8206 0.2513; neighbours 1 Si at 1.64 Å, 1 Nb at 1.93 Å, 1 Na at 2.29 Å
Volume 731.8 Å³ per formula unit, formation energy -13566 kJ/mol